# Crystal structure (calculated, from a machine-learned potential, ±0.03 eV/atom)

### In6Ga2PtO8
Space group Fm-3m (No. 225), 68 atoms in the conventional cell
Cell: a = 9.950 Å
In ×24 at 0.0000 0.0000 0.7466
Ga ×8 at 0.2500 0.7500 0.7500
Pt ×4 at 0.0000 0.5000 0.5000
O ×32 at 0.1408 0.8592 0.6408
Volume 246.3 Å³ per formula unit, formation energy -1.749 eV/atom